Crystal structure (computed, ±0.05 eV/atom)

### Li3Tb
Space group P2_1/m (No. 11), 8 atoms in the conventional cell
Cell: a = 6.085 Å, b = 3.368 Å, c = 9.077 Å, β = 99.39 °
Li ×2 at 0.8787 0.2500 0.6047; neighbours 7 Li at 2.76–3.09 Å, 2 Tb at 3.58 Å
Li ×2 at 0.4283 0.2500 0.6181; neighbours 7 Li at 2.76–3.03 Å, 2 Tb at 3.49 Å
Li ×2 at 0.8114 0.2500 0.2231; neighbours 4 Li at 2.78–2.81 Å, 4 Tb at 3.18–3.34 Å
Tb ×2 at 0.7296 0.7500 0.9218; neighbours 8 Li at 3.18–3.58 Å, 6 Tb at 3.37–3.76 Å
Volume 91.8 Å³ per formula unit, formation energy 0.115 eV/atom